## Crystal structures (calculated, machine-learned potential, ±0.05 eV per atom)

MnH12C2NCl3O2
Space group Cmce (No. 64), 168 atoms in the conventional cell
Cell: a = 16.686 Å, b = 11.881 Å, c = 9.254 Å
Mn ×8 at 0.5000 0.2628 0.7138
H ×16 at 0.8276 0.6579 0.8989
H ×16 at 0.7456 0.5636 0.8703
H ×16 at 0.2571 0.3693 0.5404
H ×16 at 0.9119 0.5668 0.6611
H ×16 at 0.4050 0.3562 0.0277
H ×16 at 0.3744 0.4718 0.5817
C ×16 at 0.7887 0.5954 0.9481
N ×8 at 0.3380 0.5000 0.5000
Cl ×8 at 0.5000 0.1549 0.9526
Cl ×16 at 0.3887 0.3896 0.7963
O ×16 at 0.4096 0.3544 0.1325
Volume 229.3 Å³ per formula unit, formation energy -16.40 eV per formula unit

MnH5CPO4
Space group Pnma (No. 62), 48 atoms in the conventional cell
Cell: a = 17.194 Å, b = 5.781 Å, c = 4.838 Å
Mn ×4 at 0.2637 0.2500 0.6701
P ×4 at 0.3496 0.7500 0.7330
H ×8 at 0.4784 0.5974 0.7136
H ×4 at 0.4606 0.7500 0.0263
H ×8 at 0.3528 0.3836 0.2269
C ×4 at 0.4515 0.7500 0.8034
O ×4 at 0.3368 0.7500 0.4245
O ×4 at 0.3555 0.2500 0.3483
O ×8 at 0.3130 0.5372 0.8773
Volume 120.2 Å³ per formula unit, formation energy -16.40 eV per formula unit

LiMnOF2
Space group Cc (No. 9), 20 atoms in the conventional cell
Cell: a = 8.444 Å, b = 5.208 Å, c = 5.562 Å, β = 125.61 °
Li ×4 at 0.2008 0.2842 0.3462
Mn ×4 at 0.4905 0.2523 0.2146
O ×4 at 0.7383 0.8706 0.9932
F ×4 at 0.4291 0.9168 0.0096
F ×4 at 0.0676 0.9312 0.9637
Volume 49.7 Å³ per formula unit, formation energy -13.05 eV per formula unit

Ba4CeRu3O12
Space group C2/m (No. 12), 40 atoms in the conventional cell
Cell: a = 10.132 Å, b = 5.857 Å, c = 10.434 Å, β = 110.78 °
Ba ×4 at 0.1308 0.0000 0.3925
Ba ×4 at 0.2221 0.5000 0.1505
Ce ×2 at 0.0000 0.0000 0.0000
Ru ×2 at 0.5000 0.0000 0.5000
Ru ×4 at 0.9234 0.5000 0.2438
O ×4 at 0.7294 0.5000 0.1120
O ×8 at 0.9756 0.7395 0.1402
O ×4 at 0.3798 0.0000 0.6166
O ×8 at 0.1190 0.7323 0.6333
Volume 289.5 Å³ per formula unit, formation energy -47.75 eV per formula unit

TiS2
Space group C2/m (No. 12), 12 atoms in the conventional cell
Cell: a = 5.867 Å, b = 3.387 Å, c = 11.681 Å, β = 99.44 °
Ti ×4 at 0.9187 0.5000 0.2533
S ×4 at 0.2120 0.5000 0.1302
S ×4 at 0.1257 0.0000 0.3762
Volume 57.3 Å³ per formula unit, formation energy -4.23 eV per formula unit

Sm3I
Space group Immm (No. 71), 8 atoms in the conventional cell
Cell: a = 3.957 Å, b = 6.281 Å, c = 12.913 Å
Sm ×4 at 0.5000 0.5000 0.2122
Sm ×2 at 0.5000 0.0000 0.0000
I ×2 at 0.5000 0.0000 0.5000
Volume 160.5 Å³ per formula unit, formation energy -1.66 eV per formula unit

LaSmIr2
Space group Fm-3m (No. 225), 16 atoms in the conventional cell
Cell: a = 7.029 Å
La ×4 at 0.0000 0.5000 0.5000
Sm ×4 at 0.5000 0.0000 0.0000
Ir ×8 at 0.2500 0.2500 0.7500
Volume 86.8 Å³ per formula unit, formation energy -2.03 eV per formula unit
Same arrangement of atoms: PaV2Al, PaTc2In, DyTmIr2

Cs8In2O7
Space group P2_1/c (No. 14), 34 atoms in the conventional cell
Cell: a = 7.400 Å, b = 18.636 Å, c = 7.210 Å, β = 118.90 °
Cs ×4 at 0.7668 0.4963 0.0332
Cs ×4 at 0.7598 0.2921 0.0391
Cs ×4 at 0.6394 0.9155 0.9923
Cs ×4 at 0.2215 0.1931 0.4552
In ×4 at 0.8539 0.4020 0.4993
O ×2 at 0.0000 0.5000 0.5000
O ×4 at 0.9570 0.8219 0.0117
O ×4 at 0.8418 0.1069 0.2780
O ×4 at 0.5688 0.4010 0.2324
Volume 435.2 Å³ per formula unit, formation energy -26.38 eV per formula unit